## Lowest-energy products of mixtures of solids, 0 K (calculated)

CO2 + Nd2O3 ⟶ Nd2CO5
Formation energies (kJ/mol): CO2 −427.1; Nd2O3 −1806.6; Nd2CO5 −2373.3.
ΔE = 1×(−2373.3) − 1×(−427.1) − 1×(−1806.6) ≈ −140 ± 13 kJ/mol

CuTe + Cd ⟶ Cu + CdTe
Formation energies (kJ/mol): CuTe −25.1; Cd 0.0; Cu 0.0; CdTe −102.5.
ΔE = 1×(0.0) + 1×(−102.5) − 1×(−25.1) − 1×(0.0) ≈ −77 ± 11 kJ/mol

KI + MnI2: no products of lower energy found

2 K2O + 5 TcO2 ⟶ Tc + 4 KTcO3
Formation energies (kJ/mol): K2O −350.09; TcO2 −448.34; Tc 0.00; KTcO3 −828.05.
ΔE = 1×(0.00) + 4×(−828.05) − 2×(−350.09) − 5×(−448.34) ≈ −370 ± 40 kJ/mol

* * *

3 Li2S + P2S5 = 2 Li3PS4
Formation energies (eV): Li2S -4.634; P2S5 -1.402; Li3PS4 -8.777.
ΔE = 2×(-8.777) − 3×(-4.634) − 1×(-1.402) ≈ -2.25 ± 0.4 eV

2 AsBr3 + 3 Sr = 2 As + 3 SrBr2
Formation energies (eV): AsBr3 -1.933; Sr 0.000; As 0.000; SrBr2 -7.359.
ΔE = 2×(0.000) + 3×(-7.359) − 2×(-1.933) − 3×(0.000) ≈ -18.21 ± 0.2 eV

LuBr3 + DyBr3: no products of lower energy found

NiBr2 + IrBr3: no products of lower energy found

Lu2O3 + Pr: no products of lower energy found

Ta3N5 + DyN: no products of lower energy found

2 P2S5 + Rh2S3 = 4 S + P2S7 + 2 RhPS
Formation energies (eV): P2S5 -1.4024; Rh2S3 -2.9113; S 0.0000; P2S7 -1.5805; RhPS -2.4996.
ΔE = 4×(0.0000) + 1×(-1.5805) + 2×(-2.4996) − 2×(-1.4024) − 1×(-2.9113) ≈ -0.86 ± 0.6 eV

EuN + Tm = Eu + TmN
Formation energies (eV): EuN -2.46; Tm 0.00; Eu 0.00; TmN -3.93.
ΔE = 1×(0.00) + 1×(-3.93) − 1×(-2.46) − 1×(0.00) = -1.47 ± 0.3 eV

4 MnO + 5 V = 3 VMn + MnV2O4
Formation energies (eV): MnO -4.084; V 0.000; VMn -0.470; MnV2O4 -17.245.
ΔE = 3×(-0.470) + 1×(-17.245) − 4×(-4.084) − 5×(0.000) ≈ -2.32 ± 0.3 eV

ZnS + TiS2: no products of lower energy found

* * *

Rh2Se3 + TiSe2: no products of lower energy found
FeBr2 + PBr3: no products of lower energy found
3 Np2S5 + 10 Er → Np + 10 ErS + 5 NpS   -3036 ± 300 kJ/mol
La2Se3 + CaSe: no products of lower energy found
PmN + EuN: no products of lower energy found
HF + PbF4: no products of lower energy found

* * *

3 Hg2Cl2 + 2 Pr -> 6 Hg + 2 PrCl3   −1293 ± 30 kJ/mol
Ac2O3 + H2O: no products of lower energy found
FeCl2 + 2 K -> Fe + 2 KCl   −528 ± 10 kJ/mol
As2O3 + 6 Li -> 2 As + 3 Li2O   −1138 ± 20 kJ/mol